## Crystal structures (calculated, from a machine-learned potential, ±5 kJ/mol per atom)

### Rb3Rh
Space group Fm-3m (No. 225), 16 atoms in the conventional cell
Cell: a = 8.344 Å
Rb ×8 at 0.7500 0.7500 0.2500; neighbours 10 Rb at 3.61–4.17 Å, 4 Rh at 3.61 Å
Rb ×4 at 0.0000 0.0000 0.5000; neighbours 8 Rb at 3.61 Å, 6 Rh at 4.17 Å
Rh ×4 at 0.5000 0.0000 0.5000; neighbours 14 Rb at 3.61–4.17 Å
Volume 145.2 Å³ per formula unit, formation energy 269 kJ/mol

### Rb3Ru
Space group Fm-3m (No. 225), 16 atoms in the conventional cell
Cell: a = 8.980 Å
Rb ×8 at 0.2500 0.7500 0.2500; neighbours 10 Rb at 3.89–4.49 Å, 4 Ru at 3.89 Å
Rb ×4 at 0.0000 0.0000 0.0000; neighbours 8 Rb at 3.89 Å, 6 Ru at 4.49 Å
Ru ×4 at 0.5000 0.5000 0.5000; neighbours 14 Rb at 3.89–4.49 Å
Volume 181.0 Å³ per formula unit, formation energy 452 kJ/mol

### Rb2S
Space group Pnma (No. 62), 12 atoms in the conventional cell
Cell: a = 8.187 Å, b = 5.034 Å, c = 9.861 Å
Rb ×4 at 0.5243 0.7500 0.3261; neighbours 5 S at 3.36–3.78 Å
Rb ×4 at 0.6478 0.7500 0.9254; neighbours 4 S at 3.21–3.29 Å
S ×4 at 0.7486 0.7500 0.6112; neighbours 9 Rb at 3.21–3.78 Å
Volume 101.6 Å³ per formula unit, formation energy −348 kJ/mol

### RbS
Space group P-62m (No. 189), 12 atoms in the conventional cell
Cell: a = 8.783 Å, c = 6.014 Å
Rb ×3 at 0.0000 0.3046 0.5000; neighbours 6 S at 3.24–3.31 Å
Rb ×3 at 0.0000 0.6402 0.0000; neighbours 6 S at 3.33–3.42 Å
S ×4 at 0.6667 0.3333 0.3220; neighbours 1 S at 2.14 Å, 6 Rb at 3.24–3.42 Å
S ×2 at 0.0000 0.0000 0.8235; neighbours 1 S at 2.12 Å, 6 Rb at 3.31–3.33 Å
Volume 67.0 Å³ per formula unit, formation energy −216 kJ/mol

---

## Crystal structure (±0.03 eV/atom)

RbS
Space group Immm (No. 71), 8 atoms in the conventional cell
Cell: a = 4.938 Å, b = 6.779 Å, c = 8.577 Å
Rb ×4 at 0.0000 0.0000 0.2753; neighbours 6 S at 3.31 Å
S ×4 at 0.0000 0.6569 0.0000; neighbours 1 S at 2.13 Å, 6 Rb at 3.31 Å
Volume 71.8 Å³ per formula unit, formation energy -1.106 eV/atom